Crystal structures (calculated, from a machine-learned potential, ±1.2 kcal/mol per atom)

Sr4RhN4
Space group Pnma (No. 62), 36 atoms in the conventional cell
Cell: a = 15.031 Å, b = 3.848 Å, c = 11.437 Å
Sr ×4 at 0.4220 0.7500 0.9026
Sr ×4 at 0.0247 0.2500 0.8547
Sr ×4 at 0.2508 0.2500 0.7627
Sr ×4 at 0.6965 0.7500 0.4953
Rh ×4 at 0.6353 0.7500 0.8782
N ×4 at 0.8600 0.2500 0.2061
N ×4 at 0.4171 0.7500 0.5602
N ×4 at 0.8214 0.2500 0.5410
N ×4 at 0.3861 0.7500 0.6683
Volume 165.4 Å³ per formula unit, formation energy -84 kcal/mol

BaScIr
Space group Imm2 (No. 44), 6 atoms in the conventional cell
Cell: a = 3.333 Å, b = 3.493 Å, c = 13.573 Å
Ba ×2 at 0.5000 0.0000 0.9734
Sc ×2 at 0.0000 0.5000 0.2187
Ir ×2 at 0.5000 0.0000 0.3080
Volume 79.0 Å³ per formula unit, formation energy -15 kcal/mol

Li9Mn2HP4O18
Space group Ima2 (No. 46), 136 atoms in the conventional cell
Cell: a = 6.644 Å, b = 14.029 Å, c = 14.299 Å
Li ×8 at 0.4932 0.7617 0.2536
Li ×4 at 0.7500 0.1276 0.6301
Li ×4 at 0.2500 0.1275 0.8697
Li ×4 at 0.2500 0.1143 0.1271
Li ×4 at 0.5000 0.0000 0.2698
Li ×4 at 0.0000 0.0000 0.5034
Li ×4 at 0.5000 0.0000 0.9936
Li ×4 at 0.5000 0.0000 0.7470
Mn ×8 at 0.4922 0.2436 0.0015
P ×4 at 0.7500 0.1088 0.8592
P ×4 at 0.2500 0.1139 0.6398
P ×4 at 0.2500 0.1234 0.3646
P ×4 at 0.7500 0.1096 0.1406
H ×4 at 0.2500 0.6597 0.9354
O ×4 at 0.7500 0.8997 0.2604
O ×4 at 0.2500 0.9128 0.2440
O ×8 at 0.0615 0.3149 0.8826
O ×8 at 0.0606 0.8286 0.1206
O ×4 at 0.2500 0.1865 0.0088
O ×4 at 0.2500 0.6973 0.9923
O ×4 at 0.7500 0.1719 0.7706
O ×4 at 0.2500 0.1713 0.7316
O ×8 at 0.9432 0.6361 0.0843
O ×8 at 0.9417 0.1263 0.9171
O ×4 at 0.2500 0.0328 0.4240
O ×4 at 0.7500 0.0194 0.0790
O ×4 at 0.7500 0.0034 0.8342
O ×4 at 0.2500 0.0060 0.6555
Volume 333.2 Å³ per formula unit, formation energy -1931 kcal/mol